# Isostructural NaMnL, L = As, Sb and Bi, P4/nmm (No. 129) (computed, from a machine-learned potential, ±1.2 kcal/mol per atom)

compound,a (Å),c (Å),formation energy (kcal/mol)
NaMnAs,4.212,7.046,-40
NaMnSb,4.463,7.493,-31
NaMnBi,4.541,7.630,-20

* * *

# Relaxed crystal structures (±0.05 eV per atom)

NaMn3O6
Space group C2/c (No. 15), 80 atoms in the conventional cell
Cell: a = 10.772 Å, b = 5.598 Å, c = 13.897 Å, β = 93.63 °
Na ×8 at 0.2199 0.9216 0.9328; neighbours 6 O at 2.11–2.47 Å
Mn ×8 at 0.2233 0.6194 0.2692; neighbours 5 O at 1.92–2.18 Å
Mn ×8 at 0.4741 0.1275 0.9070; neighbours 6 O at 1.82–1.98 Å, 2 Mn at 2.79–2.81 Å
Mn ×8 at 0.4725 0.6254 0.9072; neighbours 6 O at 1.83–1.96 Å, 2 Mn at 2.79–2.81 Å
O ×8 at 0.1760 0.6250 0.6772; neighbours 3 Mn at 1.92–1.94 Å, 1 Na at 2.26 Å
O ×8 at 0.1793 0.1376 0.6742; neighbours 3 Mn at 1.92 Å, 1 Na at 2.47 Å
O ×8 at 0.4555 0.3763 0.6535; neighbours 2 Mn at 1.82 Å, 1 Na at 2.19 Å
O ×8 at 0.4454 0.8751 0.6518; neighbours 3 Mn at 1.87–2.18 Å
O ×8 at 0.0955 0.8743 0.5171; neighbours 3 Mn at 1.92–1.96 Å, 1 Na at 2.16 Å
O ×8 at 0.0939 0.3710 0.5136; neighbours 3 Mn at 1.90–1.98 Å, 2 Na at 2.11–2.45 Å
Volume 104.5 Å³ per formula unit, formation energy -19.09 eV per formula unit

---

NaAl11O17
Space group P6_3/mmc (No. 194), 58 atoms in the conventional cell
Cell: a = 5.580 Å, c = 22.489 Å
Na ×2 at 0.0000 0.0000 0.7500; neighbours 2 O at 2.39 Å
Al ×12 at 0.8318 0.6636 0.3937; neighbours 6 O at 1.81–2.02 Å
Al ×4 at 0.6667 0.3333 0.6749; neighbours 4 O at 1.69–1.76 Å
Al ×4 at 0.6667 0.3333 0.5261; neighbours 4 O at 1.80 Å
Al ×2 at 0.0000 0.0000 0.5000; neighbours 6 O at 1.88 Å
O ×12 at 0.5012 0.4988 0.3560; neighbours 3 Al at 1.76–1.81 Å
O ×12 at 0.8442 0.6884 0.5501; neighbours 4 Al at 1.80–2.02 Å
O ×2 at 0.6667 0.3333 0.7500; neighbours 2 Al at 1.69 Å
O ×4 at 0.0000 0.0000 0.3565; neighbours 3 Al at 1.83 Å, 1 Na at 2.39 Å
O ×4 at 0.6667 0.3333 0.4458; neighbours 4 Al at 1.81–1.98 Å
Volume 303.2 Å³ per formula unit, formation energy -98.30 eV per formula unit

---

Y2Pt2O7
Space group Fd-3m (No. 227), 88 atoms in the conventional cell, origin choice 2
Cell: a = 10.133 Å
Y ×16 at 0.2500 0.5000 0.2500; neighbours 8 O at 2.19–2.42 Å
Pt ×16 at 0.5000 0.0000 0.5000; neighbours 6 O at 2.01 Å
O ×48 at 0.5896 0.8750 0.3750; neighbours 2 Pt at 2.01 Å, 2 Y at 2.42 Å
O ×8 at 0.3750 0.3750 0.3750; neighbours 4 Y at 2.19 Å
Volume 130.0 Å³ per formula unit, formation energy -25.12 eV per formula unit

---

Mg6HfW
Space group Amm2 (No. 38), 16 atoms in the conventional cell
Cell: a = 5.014 Å, b = 5.824 Å, c = 11.152 Å
Hf ×2 at 0.5000 0.5000 0.1736; neighbours 2 W at 2.91 Å, 10 Mg at 3.02–3.15 Å
Mg ×4 at 0.5000 0.2501 0.4242; neighbours 8 Mg at 2.91–3.16 Å, 2 W at 3.12–3.17 Å, 2 Hf at 3.14 Å
Mg ×4 at 0.0000 0.7580 0.0847; neighbours 8 Mg at 2.82–3.40 Å, 2 W at 3.04 Å, 2 Hf at 3.09 Å
Mg ×2 at 0.0000 0.0000 0.3114; neighbours 10 Mg at 2.89–3.40 Å, 2 W at 2.95 Å
Mg ×2 at 0.0000 0.5000 0.3250; neighbours 10 Mg at 2.92–3.22 Å, 2 Hf at 3.02 Å
W ×2 at 0.5000 0.0000 0.1720; neighbours 2 Hf at 2.91 Å, 10 Mg at 2.95–3.17 Å
Volume 162.8 Å³ per formula unit, formation energy 2.73 eV per formula unit

---

SiP
Space group Imm2 (No. 44), 4 atoms in the conventional cell
Cell: a = 3.578 Å, b = 4.600 Å, c = 4.052 Å
Si ×2 at 0.5000 0.0000 0.4472; neighbours 4 P at 2.30–2.37 Å
P ×2 at 0.0000 0.0000 0.8025; neighbours 4 Si at 2.30–2.37 Å
Volume 33.4 Å³ per formula unit, formation energy 0.01 eV per formula unit

---

Na2MoH8O12
Space group P2_1/c (No. 14), 92 atoms in the conventional cell
Cell: a = 8.966 Å, b = 8.531 Å, c = 12.323 Å, β = 93.78 °
Na ×4 at 0.3093 0.8433 0.4833; neighbours 9 O at 2.33–2.92 Å
Na ×4 at 0.1621 0.8112 0.2181; neighbours 7 O at 2.34–2.92 Å
Mo ×4 at 0.2661 0.2276 0.3717; neighbours 8 O at 1.92–1.98 Å
H ×4 at 0.4840 0.7205 0.8007; neighbours 1 O at 0.97 Å
H ×4 at 0.3870 0.8654 0.8224; neighbours 1 O at 0.97 Å
H ×4 at 0.2752 0.5104 0.5427; neighbours 1 O at 0.97 Å
H ×4 at 0.4135 0.5817 0.6096; neighbours 1 O at 0.97 Å
H ×4 at 0.0624 0.9580 0.6153; neighbours 1 O at 0.97 Å
H ×4 at 0.2160 0.0190 0.6653; neighbours 1 O at 0.97 Å
H ×4 at 0.9993 0.7136 0.4277; neighbours 1 O at 0.97 Å
H ×4 at 0.0943 0.5916 0.3758; neighbours 1 O at 0.97 Å
O ×4 at 0.3825 0.4196 0.3450; neighbours 1 O at 1.47 Å, 1 Mo at 1.98 Å
O ×4 at 0.3330 0.3390 0.2430; neighbours 1 O at 1.47 Å, 1 Mo at 1.97 Å
O ×4 at 0.1415 0.0434 0.3907; neighbours 1 O at 1.48 Å, 1 Mo at 1.95 Å, 2 Na at 2.50–2.92 Å
O ×4 at 0.1599 0.0804 0.2747; neighbours 1 O at 1.48 Å, 1 Mo at 1.94 Å, 1 Na at 2.40 Å
O ×4 at 0.1603 0.3397 0.4823; neighbours 1 O at 1.48 Å, 1 Mo at 1.96 Å
O ×4 at 0.0902 0.3680 0.3723; neighbours 1 O at 1.48 Å, 1 Mo at 1.98 Å, 1 Na at 2.50 Å
O ×4 at 0.4479 0.1079 0.3778; neighbours 1 O at 1.48 Å, 1 Mo at 1.92 Å, 2 Na at 2.71–2.92 Å
O ×4 at 0.4062 0.1553 0.4877; neighbours 1 O at 1.48 Å, 1 Mo at 1.94 Å, 2 Na at 2.55–2.80 Å
O ×4 at 0.3844 0.7520 0.8181; neighbours 2 H at 0.97 Å, 2 Na at 2.33 Å
O ×4 at 0.3131 0.6040 0.5796; neighbours 2 H at 0.97 Å, 2 Na at 2.36 Å
O ×4 at 0.1676 0.9318 0.6264; neighbours 2 H at 0.97 Å, 2 Na at 2.36 Å
O ×4 at 0.0887 0.7038 0.3881; neighbours 2 H at 0.97 Å, 2 Na at 2.42–2.53 Å
Volume 235.1 Å³ per formula unit, formation energy -25.83 eV per formula unit

* * *

# Relaxed crystal structures (±3 kJ/mol per atom)

Na10Mn4O9
Space group Cm (No. 8), 92 atoms in the conventional cell
Cell: a = 13.459 Å, b = 11.034 Å, c = 8.752 Å, β = 106.58 °
Na ×4 at 0.0029 0.7342 0.9803
Na ×4 at 0.7785 0.6568 0.8891
Na ×4 at 0.3563 0.3717 0.7301
Na ×4 at 0.1651 0.3688 0.8122
Na ×2 at 0.6401 0.5000 0.5490
Na ×4 at 0.0280 0.8125 0.6128
Na ×2 at 0.0057 0.5000 0.5176
Na ×4 at 0.1285 0.8671 0.2639
Na ×4 at 0.9219 0.2233 0.2529
Na ×2 at 0.3836 0.5000 0.4336
Na ×2 at 0.7811 0.5000 0.1521
Na ×4 at 0.2143 0.6629 0.1350
Mn ×2 at 0.5803 0.5000 0.9118
Mn ×2 at 0.9669 0.5000 0.8302
Mn ×4 at 0.8222 0.6527 0.5361
Mn ×4 at 0.1819 0.3522 0.4667
Mn ×2 at 0.0318 0.5000 0.1630
Mn ×2 at 0.4062 0.5000 0.0670
O ×4 at 0.8511 0.1598 0.9882
O ×2 at 0.1139 0.5000 0.9931
O ×4 at 0.9640 0.3475 0.7012
O ×4 at 0.1987 0.7951 0.6218
O ×2 at 0.1960 0.5000 0.6137
O ×2 at 0.5016 0.5000 0.2915
O ×2 at 0.4872 0.5000 0.6934
O ×2 at 0.7740 0.5000 0.4067
O ×4 at 0.8154 0.8098 0.4060
O ×4 at 0.0609 0.6636 0.2720
O ×2 at 0.8885 0.5000 0.9955
O ×4 at 0.6497 0.3505 0.0146
Volume 311.4 Å³ per formula unit, formation energy -3706 kJ/mol

---

Na6MnO4
Space group P6_3mc (No. 186), 22 atoms in the conventional cell
Cell: a = 7.622 Å, c = 5.865 Å
Na ×6 at 0.5385 0.0769 0.1425
Na ×6 at 0.1404 0.8596 0.9733
Mn ×2 at 0.6667 0.3333 0.7479
O ×2 at 0.6667 0.3333 0.4045
O ×6 at 0.1868 0.8132 0.3648
Volume 147.5 Å³ per formula unit, formation energy -1654 kJ/mol

* * *

# Isostructural Na6MnG4, G = O, S and Se, P6_3mc (No. 186) (±0.03 eV/atom)

compound  a (Å)  c (Å)  G–Mn distance (Å)  formation energy from the elements (eV/atom)
Na6MnO4   7.622  5.865  2.01               −1.559
Na6MnS4   8.950  6.908  2.42               −1.282
Na6MnSe4  9.328  7.172  2.53               −1.236

* * *

# NaMgMnO2 polymorphs (±0.8 kcal/mol)

a) P1, 71.9 Å³ per formula unit, relative energy 20.2 kcal/mol
   Na: 3 O at 2.28–3.00 Å
   Mg: 4 O at 2.03 Å
   Mn: 4 O at 2.11–2.14 Å
   O: 2 Mg at 2.05 Å, 2 Mn at 2.11 Å, 2 Na at 2.34–3.00 Å
   O: 2 Mg at 2.03 Å, 2 Mn at 2.13 Å, 1 Na at 2.28 Å
b) R3m, 67.3 Å³ per formula unit, relative energy 0.0 kcal/mol
   Na: 6 O at 2.39–2.46 Å
   Mg: 3 O at 1.96 Å
   Mn: 3 O at 2.05 Å
   O: 3 Mn at 2.05 Å, 3 Na at 2.39 Å
   O: 3 Mg at 1.96 Å, 3 Na at 2.46 Å
c) R3m, 69.1 Å³ per formula unit, relative energy 2.3 kcal/mol
   Na: 6 O at 2.39–2.46 Å
   Mg: 3 O at 1.96 Å
   Mn: 3 O at 2.05 Å
   O: 3 Mn at 2.05 Å, 3 Na at 2.39 Å
   O: 3 Mg at 1.96 Å, 3 Na at 2.46 Å